Relaxed crystal structure (computed, machine-learned potential, ±0.15 kcal/mol per atom)

### Pt
Space group Fm-3m (No. 225), 4 atoms in the conventional cell
Cell: a = 3.910 Å
Pt ×4 at 0.0000 0.0000 0.0000; neighbours 12 Pt at 2.76 Å
Volume 14.9 Å³ per formula unit, formation energy 0 kcal/mol
Same arrangement of atoms: Zn, Ga, Nd, Y